# Relaxed crystal structure (computed, ±0.05 eV/atom)

### DyRhIn5
Space group P4/mmm (No. 123), 7 atoms in the conventional cell
Cell: a = 4.560 Å, c = 7.368 Å
Dy ×1 at 0.5000 0.5000 0.0000; neighbours 12 In at 3.18–3.22 Å, 2 Rh at 3.68 Å, 4 Dy at 4.56 Å
In ×1 at 0.0000 0.0000 0.0000; neighbours 8 In at 3.18 Å, 4 Dy at 3.22 Å
In ×4 at 0.0000 0.5000 0.6998; neighbours 2 Rh at 2.71 Å, 7 In at 2.94–3.22 Å, 2 Dy at 3.18 Å
Rh ×1 at 0.5000 0.5000 0.5000; neighbours 8 In at 2.71 Å, 2 Dy at 3.68 Å
Volume 153.2 Å³ per formula unit, formation energy -0.552 eV/atom

# Relaxed crystal structures (±0.05 eV per atom)

Li3Zn
Space group Fm-3m (No. 225), 16 atoms in the conventional cell
Cell: a = 6.434 Å
Li ×8; neighbours 4 Li at 2.79 Å, 4 Zn at 2.79 Å
Li ×4; neighbours 8 Li at 2.79 Å
Zn ×4; neighbours 8 Li at 2.79 Å
Volume 66.6 Å³ per formula unit, formation energy -0.26 eV per formula unit
Same arrangement of atoms: GeBi3, Sn3Bi

Cs2Li2TiO4
Space group P-1 (No. 2), 18 atoms in the conventional cell
Cell: a = 5.789 Å, b = 5.886 Å, c = 9.230 Å, α = 83.10 °, β = 73.96 °, γ = 86.64 °
Cs ×2; neighbours 10 O at 3.01–3.92 Å
Cs ×2; neighbours 8 O at 2.91–3.98 Å
Li ×2; neighbours 4 O at 1.87–2.34 Å
Li ×2; neighbours 4 O at 1.96–2.06 Å
Ti ×2; neighbours 4 O at 1.78–1.85 Å
O ×2; neighbours 1 Ti at 1.82 Å, 2 Li at 1.87–2.03 Å, 4 Cs at 2.99–3.51 Å
O ×2; neighbours 1 Ti at 1.85 Å, 3 Li at 1.95–2.06 Å, 4 Cs at 3.01–3.98 Å
O ×2; neighbours 1 Ti at 1.78 Å, 6 Cs at 2.91–3.53 Å
O ×2; neighbours 1 Ti at 1.85 Å, 3 Li at 1.96–2.34 Å, 4 Cs at 3.16–3.60 Å
Volume 150.0 Å³ per formula unit, formation energy -22.20 eV per formula unit